## Crystal structure (calculated, ±0.05 eV/atom)

### Sc2ZnHg
Space group Fm-3m (No. 225), 16 atoms in the conventional cell
Cell: a = 6.818 Å
Sc ×8 at 0.2500 0.7500 0.2500; neighbours 4 Hg at 2.95 Å, 4 Zn at 2.95 Å, 6 Sc at 3.41 Å
Zn ×4 at 0.5000 0.0000 0.0000; neighbours 8 Sc at 2.95 Å
Hg ×4 at 0.0000 0.0000 0.0000; neighbours 8 Sc at 2.95 Å
Volume 79.2 Å³ per formula unit, formation energy -0.465 eV/atom
Same arrangement of atoms: LiMgPb2, NiTl2Si, Yb2IrZn, BeSc2Os

## Crystal structures (±0.05 eV per atom)

### Ta5N6
Space group P6_3/mcm (No. 193), 22 atoms in the conventional cell
Cell: a = 5.174 Å, c = 10.366 Å
Ta ×6 at 0.6757 0.0000 0.7500; neighbours 6 N at 2.17–2.19 Å
Ta ×4 at 0.3333 0.6667 0.5000; neighbours 6 N at 2.12 Å
N ×12 at 0.3392 0.3392 0.3786; neighbours 5 Ta at 2.12–2.19 Å
Volume 120.2 Å³ per formula unit, formation energy -13.17 eV per formula unit

---

### LiCu3P3O11
Space group P2_1/c (No. 14), 72 atoms in the conventional cell
Cell: a = 8.303 Å, b = 9.173 Å, c = 10.544 Å, β = 97.24 °
Li ×4 at 0.5436 0.7397 0.0148; neighbours 4 O at 1.94–2.03 Å
Cu ×4 at 0.5237 0.3134 0.2506; neighbours 5 O at 1.95–2.11 Å
Cu ×4 at 0.9653 0.3679 0.4349; neighbours 5 O at 1.92–2.28 Å
Cu ×4 at 0.9416 0.3705 0.1506; neighbours 4 O at 1.89–2.00 Å
P ×4 at 0.7023 0.0435 0.4000; neighbours 4 O at 1.50–1.61 Å
P ×4 at 0.6939 0.0447 0.1309; neighbours 4 O at 1.51–1.62 Å
P ×4 at 0.8549 0.6577 0.2831; neighbours 4 O at 1.47–1.59 Å
O ×4 at 0.5743 0.9245 0.3975; neighbours 1 P at 1.52 Å, 1 Cu at 1.95 Å, 1 Li at 1.99 Å
O ×4 at 0.5638 0.9283 0.1134; neighbours 1 P at 1.51 Å, 1 Cu at 1.99 Å, 1 Li at 2.01 Å
O ×4 at 0.6817 0.6813 0.2374; neighbours 1 P at 1.47 Å, 1 Cu at 2.11 Å
O ×4 at 0.6360 0.1974 0.3893; neighbours 1 P at 1.51 Å, 1 Li at 1.94 Å, 1 Cu at 1.95 Å
O ×4 at 0.6300 0.1995 0.1290; neighbours 1 P at 1.52 Å, 1 Cu at 1.95 Å, 1 Li at 2.03 Å
O ×4 at 0.8874 0.4910 0.2886; neighbours 1 P at 1.55 Å, 2 Cu at 1.92–1.96 Å
O ×4 at 0.7882 0.0175 0.2727; neighbours 2 P at 1.61 Å
O ×4 at 0.8344 0.4739 0.0100; neighbours 1 P at 1.50 Å, 1 Cu at 1.89 Å
O ×4 at 0.9173 0.7260 0.4186; neighbours 1 P at 1.59 Å, 2 Cu at 1.92–1.97 Å
O ×4 at 0.8220 0.0268 0.0413; neighbours 1 P at 1.52 Å, 2 Cu at 1.99–2.28 Å
O ×4 at 0.9736 0.7405 0.2046; neighbours 1 P at 1.56 Å, 2 Cu at 1.99 Å
Volume 199.2 Å³ per formula unit, formation energy -35.59 eV per formula unit

---

### CaCu2O4
Space group C2/m (No. 12), 28 atoms in the conventional cell
Cell: a = 11.300 Å, b = 5.925 Å, c = 7.030 Å, β = 127.95 °
Ca ×2 at 0.0000 0.5000 0.0000; neighbours 6 O at 2.32–2.35 Å
Ca ×2 at 0.5000 0.0000 0.5000; neighbours 6 O at 2.29–2.34 Å
Cu ×4 at 0.5750 0.5000 0.7881; neighbours 3 O at 1.74–1.82 Å
Cu ×4 at 0.7500 0.7500 0.5000; neighbours 4 O at 1.83 Å
O ×8 at 0.5435 0.7464 0.2941; neighbours 2 Cu at 1.82–1.84 Å, 2 Ca at 2.34 Å
O ×4 at 0.2472 0.5000 0.1400; neighbours 1 Cu at 1.74 Å, 1 Ca at 2.32 Å
O ×4 at 0.7458 0.0000 0.6485; neighbours 2 Cu at 1.83 Å, 1 Ca at 2.29 Å
Volume 92.8 Å³ per formula unit, formation energy -8.03 eV per formula unit

---

### CrO
Space group P4_2/mmc (No. 131), 4 atoms in the conventional cell
Cell: a = 2.967 Å, c = 5.322 Å
Cr ×2 at 0.5000 0.0000 0.0000; neighbours 4 O at 1.99 Å
O ×2 at 0.5000 0.5000 0.7500; neighbours 4 Cr at 1.99 Å
Volume 23.4 Å³ per formula unit, formation energy -3.65 eV per formula unit

---

### Na4NiO4
Space group P-1 (No. 2), 18 atoms in the conventional cell
Cell: a = 5.701 Å, b = 5.712 Å, c = 8.088 Å, α = 72.24 °, β = 88.16 °, γ = 69.57 °
Na ×2 at 0.2251 0.0475 0.9303; neighbours 5 O at 2.29–2.46 Å
Na ×2 at 0.7112 0.5935 0.8684; neighbours 6 O at 2.32–2.98 Å
Na ×2 at 0.2776 0.7392 0.3401; neighbours 5 O at 2.30–2.66 Å
Na ×2 at 0.7682 0.8013 0.4829; neighbours 4 O at 2.28–2.35 Å
Ni ×2 at 0.7788 0.4062 0.2485; neighbours 4 O at 1.78 Å
O ×2 at 0.4703 0.3097 0.8836; neighbours 1 Ni at 1.80 Å, 5 Na at 2.29–2.44 Å
O ×2 at 0.9926 0.8420 0.8217; neighbours 1 Ni at 1.78 Å, 5 Na at 2.34–2.98 Å
O ×2 at 0.9708 0.5686 0.2982; neighbours 1 Ni at 1.78 Å, 5 Na at 2.32–2.36 Å
O ×2 at 0.5906 0.2482 0.3887; neighbours 1 Ni at 1.80 Å, 5 Na at 2.28–2.66 Å
Volume 117.1 Å³ per formula unit, formation energy -12.11 eV per formula unit

---

### CrReO4
Space group C2/m (No. 12), 24 atoms in the conventional cell
Cell: a = 9.229 Å, b = 5.670 Å, c = 4.653 Å, β = 92.07 °
Cr ×4 at 0.7373 0.0000 0.5080; neighbours 6 O at 1.93–1.98 Å
Re ×4 at 0.5000 0.2778 0.0000; neighbours 6 O at 1.90–2.01 Å, 1 Re at 2.52 Å
O ×4 at 0.4067 0.0000 0.1869; neighbours 1 Cr at 1.98 Å, 2 Re at 2.01 Å
O ×4 at 0.1174 0.0000 0.7854; neighbours 1 Cr at 1.95 Å, 2 Re at 1.96 Å
O ×8 at 0.3542 0.7395 0.7007; neighbours 1 Re at 1.90 Å, 2 Cr at 1.93 Å
Volume 60.8 Å³ per formula unit, formation energy -11.47 eV per formula unit

---

### Mg6YCrO8
Space group P4/mmm (No. 123), 16 atoms in the conventional cell
Cell: a = 4.346 Å, c = 9.010 Å
Y ×1 at 0.5000 0.5000 0.0000; neighbours 6 O at 2.17–2.20 Å
Mg ×1 at 0.0000 0.0000 0.0000; neighbours 6 O at 2.17–2.27 Å
Mg ×1 at 0.0000 0.0000 0.5000; neighbours 6 O at 2.17–2.23 Å
Mg ×4 at 0.5000 0.0000 0.2692; neighbours 6 O at 2.08–2.43 Å
Cr ×1 at 0.5000 0.5000 0.5000; neighbours 6 O at 2.17–2.31 Å
O ×2 at 0.5000 0.5000 0.2441; neighbours 4 Mg at 2.18 Å, 1 Y at 2.20 Å, 1 Cr at 2.31 Å
O ×2 at 0.0000 0.0000 0.2522; neighbours 6 Mg at 2.18–2.27 Å
O ×2 at 0.5000 0.0000 0.0000; neighbours 2 Y at 2.17 Å, 4 Mg at 2.17–2.43 Å
O ×2 at 0.5000 0.0000 0.5000; neighbours 4 Mg at 2.08–2.17 Å, 2 Cr at 2.17 Å
Volume 170.2 Å³ per formula unit, formation energy -44.15 eV per formula unit

---

### MoH8N2O4
Space group P2_1/c (No. 14), 60 atoms in the conventional cell
Cell: a = 6.218 Å, b = 7.737 Å, c = 11.927 Å, β = 112.81 °
Mo ×4 at 0.5799 0.3679 0.8094; neighbours 4 O at 1.77 Å
H ×4 at 0.2819 0.0876 0.9104; neighbours 1 N at 1.03 Å
H ×4 at 0.2594 0.0268 0.0388; neighbours 1 N at 1.03 Å
H ×4 at 0.2974 0.2380 0.0181; neighbours 1 N at 1.03 Å
H ×4 at 0.0429 0.1441 0.9363; neighbours 1 N at 1.03 Å
H ×4 at 0.7889 0.2215 0.6506; neighbours 1 N at 1.04 Å
H ×4 at 0.8654 0.0171 0.6980; neighbours 1 N at 1.03 Å
H ×4 at 0.8319 0.0721 0.5583; neighbours 1 N at 1.03 Å
H ×4 at 0.0591 0.1572 0.6777; neighbours 1 N at 1.03 Å
N ×4 at 0.2214 0.1250 0.9756; neighbours 4 H at 1.03 Å
N ×4 at 0.8887 0.1166 0.6462; neighbours 4 H at 1.03 Å
O ×4 at 0.2763 0.3343 0.7608; neighbours 1 Mo at 1.77 Å
O ×4 at 0.6629 0.5439 0.9118; neighbours 1 Mo at 1.77 Å
O ×4 at 0.6620 0.4084 0.6854; neighbours 1 Mo at 1.77 Å
O ×4 at 0.7363 0.1843 0.8881; neighbours 1 Mo at 1.77 Å
Volume 132.2 Å³ per formula unit, formation energy -14.57 eV per formula unit